# Crystal structures (computed, machine-learned potential, ±1.2 kcal/mol per atom)

LiCu2H2BP2O10
Space group C2/c (No. 15), 72 atoms in the conventional cell
Cell: a = 15.003 Å, b = 4.733 Å, c = 9.626 Å, β = 90.96 °
Li ×4 at 0.7500 0.2500 0.0000; neighbours 6 O at 2.05–2.25 Å
Cu ×8 at 0.8498 0.2925 0.2705; neighbours 5 O at 1.94–2.30 Å
B ×4 at 0.0000 0.7252 0.2500; neighbours 4 O at 1.47 Å
P ×8 at 0.8564 0.8219 0.0872; neighbours 4 O at 1.52–1.56 Å
H ×8 at 0.9281 0.6443 0.4205; neighbours 1 O at 0.97 Å
O ×8 at 0.9469 0.9083 0.1580; neighbours 1 B at 1.47 Å, 1 P at 1.56 Å
O ×8 at 0.8446 0.5019 0.0938; neighbours 1 P at 1.53 Å, 1 Cu at 1.97 Å, 1 Li at 2.05 Å
O ×8 at 0.7847 0.9855 0.1676; neighbours 1 P at 1.54 Å, 2 Cu at 2.00–2.30 Å, 1 Li at 2.10 Å
O ×8 at 0.8536 0.9320 0.9390; neighbours 1 P at 1.52 Å, 1 Cu at 1.94 Å, 1 Li at 2.25 Å
O ×8 at 0.9451 0.5432 0.3376; neighbours 1 H at 0.97 Å, 1 B at 1.47 Å, 1 Cu at 1.96 Å
Volume 170.9 Å³ per formula unit, formation energy -836 kcal/mol

Te4O9
Space group R-3 (No. 148), 78 atoms in the conventional cell
Cell: a = 9.284 Å, c = 14.481 Å
Te ×6 at 0.6667 0.3333 0.5150; neighbours 6 O at 1.89–1.94 Å
Te ×18 at 0.3817 0.3124 0.9131; neighbours 4 O at 1.89–2.12 Å
O ×18 at 0.1866 0.4884 0.7664; neighbours 2 Te at 1.90–1.94 Å
O ×18 at 0.8395 0.3510 0.0748; neighbours 2 Te at 1.89–2.01 Å
O ×18 at 0.8954 0.3037 0.8794; neighbours 2 Te at 1.89–2.12 Å
Volume 180.2 Å³ per formula unit, formation energy -329 kcal/mol


# Crystal structures (±3 kJ/mol per atom)

KMg3AlSi3O11F
Space group Cc (No. 9), 80 atoms in the conventional cell
Cell: a = 9.209 Å, b = 5.284 Å, c = 20.183 Å, β = 98.69 °
K ×4; neighbours 12 O at 2.70–3.35 Å
Mg ×4; neighbours 5 O at 2.00–2.12 Å, 1 F at 2.01 Å
Mg ×4; neighbours 1 F at 1.97 Å, 5 O at 2.00–2.12 Å
Mg ×4; neighbours 5 O at 2.00–2.09 Å, 1 F at 2.02 Å
Al ×4; neighbours 4 O at 1.73–1.75 Å
Si ×4; neighbours 4 O at 1.61–1.66 Å
Si ×4; neighbours 4 O at 1.60–1.64 Å
Si ×4; neighbours 4 O at 1.60–1.64 Å
O ×4; neighbours 2 Si at 1.64 Å, 2 K at 3.27–3.30 Å
O ×4; neighbours 1 Si at 1.61 Å, 1 Al at 1.73 Å, 2 K at 2.70–3.30 Å
O ×4; neighbours 2 Si at 1.64 Å, 2 K at 3.28 Å
O ×4; neighbours 1 Si at 1.61 Å, 1 Al at 1.73 Å, 2 K at 2.70–3.35 Å
O ×4; neighbours 1 Si at 1.66 Å, 3 Mg at 2.03–2.08 Å
O ×4; neighbours 1 Si at 1.60 Å, 3 Mg at 2.07–2.12 Å
O ×4; neighbours 1 Si at 1.60 Å, 3 Mg at 2.07–2.12 Å
O ×4; neighbours 1 Si at 1.61 Å, 1 Al at 1.73 Å, 2 K at 2.70–3.32 Å
O ×4; neighbours 2 Si at 1.64 Å, 2 K at 3.28 Å
O ×4; neighbours 1 Al at 1.75 Å, 3 Mg at 2.00 Å
O ×4; neighbours 3 Mg at 2.05–2.08 Å
F ×4; neighbours 3 Mg at 1.97–2.02 Å
Volume 242.7 Å³ per formula unit, formation energy -6024 kJ/mol

LiFe2P3O12
Space group P1 (No. 1), 36 atoms in the conventional cell
Cell: a = 8.219 Å, b = 8.219 Å, c = 8.462 Å, α = 60.95 °, β = 60.97 °, γ = 60.00 °
Li ×1; neighbours 6 O at 2.22 Å
Li ×1; neighbours 6 O at 2.41–2.45 Å
Fe ×1; neighbours 6 O at 1.94–2.00 Å
Fe ×1; neighbours 6 O at 1.94–2.00 Å
Fe ×1; neighbours 6 O at 1.80–1.90 Å
Fe ×1; neighbours 6 O at 1.80–1.90 Å
P ×1; neighbours 4 O at 1.50–1.57 Å
P ×1; neighbours 4 O at 1.50–1.57 Å
P ×1; neighbours 4 O at 1.50–1.57 Å
P ×1; neighbours 4 O at 1.50–1.58 Å
P ×1; neighbours 4 O at 1.50–1.57 Å
P ×1; neighbours 4 O at 1.50–1.57 Å
O ×1; neighbours 1 P at 1.51 Å, 1 Fe at 2.00 Å, 1 Li at 2.22 Å
O ×1; neighbours 1 P at 1.57 Å, 1 Fe at 1.80 Å
O ×1; neighbours 1 P at 1.51 Å, 1 Fe at 2.00 Å, 1 Li at 2.22 Å
O ×1; neighbours 1 P at 1.55 Å, 1 Fe at 1.90 Å, 1 Li at 2.45 Å
O ×1; neighbours 1 P at 1.55 Å, 1 Fe at 1.90 Å, 1 Li at 2.42 Å
O ×1; neighbours 1 P at 1.50 Å, 1 Fe at 1.94 Å
O ×1; neighbours 1 P at 1.57 Å, 1 Fe at 1.80 Å
O ×1; neighbours 1 P at 1.51 Å, 1 Fe at 2.00 Å, 1 Li at 2.22 Å
O ×1; neighbours 1 P at 1.51 Å, 1 Fe at 2.00 Å, 1 Li at 2.22 Å
O ×1; neighbours 1 P at 1.50 Å, 1 Fe at 1.94 Å
O ×1; neighbours 1 P at 1.55 Å, 1 Fe at 1.90 Å, 1 Li at 2.41 Å
O ×1; neighbours 1 P at 1.50 Å, 1 Fe at 1.94 Å
O ×1; neighbours 1 P at 1.50 Å, 1 Fe at 1.94 Å
O ×1; neighbours 1 P at 1.50 Å, 1 Fe at 1.94 Å
O ×1; neighbours 1 P at 1.57 Å, 1 Fe at 1.80 Å
O ×1; neighbours 1 P at 1.57 Å, 1 Fe at 1.80 Å
O ×1; neighbours 1 P at 1.51 Å, 1 Fe at 2.00 Å, 1 Li at 2.22 Å
O ×1; neighbours 1 P at 1.55 Å, 1 Fe at 1.90 Å, 1 Li at 2.44 Å
O ×1; neighbours 1 P at 1.57 Å, 1 Fe at 1.80 Å
O ×1; neighbours 1 P at 1.55 Å, 1 Fe at 1.90 Å, 1 Li at 2.43 Å
O ×1; neighbours 1 P at 1.58 Å, 1 Fe at 1.80 Å
O ×1; neighbours 1 P at 1.55 Å, 1 Fe at 1.90 Å, 1 Li at 2.45 Å
O ×1; neighbours 1 P at 1.51 Å, 1 Fe at 2.00 Å, 1 Li at 2.22 Å
O ×1; neighbours 1 P at 1.50 Å, 1 Fe at 1.94 Å
Volume 205.0 Å³ per formula unit, formation energy -3548 kJ/mol

AlPO4
Space group P2_1 (No. 4), 12 atoms in the conventional cell
Cell: a = 4.933 Å, b = 8.223 Å, c = 5.051 Å, β = 118.71 °
Al ×2; neighbours 4 O at 1.72–1.73 Å
P ×2; neighbours 4 O at 1.51 Å
O ×2; neighbours 1 P at 1.52 Å, 1 Al at 1.73 Å
O ×2; neighbours 1 P at 1.52 Å, 1 Al at 1.73 Å
O ×2; neighbours 1 P at 1.51 Å, 1 Al at 1.72 Å
O ×2; neighbours 1 P at 1.52 Å, 1 Al at 1.73 Å
Volume 89.8 Å³ per formula unit, formation energy -1739 kJ/mol